Crystal structures (calculated, ±3 kJ/mol per atom)

RbTbSe2
Space group R-3m (No. 166), 12 atoms in the conventional cell
Cell: a = 4.208 Å, c = 23.583 Å
Rb ×3 at 0.3333 0.6667 0.6667; neighbours 6 Se at 3.39 Å
Tb ×3 at 0.0000 0.0000 0.5000; neighbours 6 Se at 2.89 Å
Se ×6 at 0.6667 0.3333 0.5662; neighbours 3 Tb at 2.89 Å, 3 Rb at 3.39 Å
Volume 120.6 Å³ per formula unit, formation energy -773 kJ/mol

---

PO3
Space group P-1 (No. 2), 32 atoms in the conventional cell
Cell: a = 5.189 Å, b = 6.474 Å, c = 13.384 Å, α = 88.58 °, β = 89.30 °, γ = 82.80 °
P ×2 at 0.7605 0.2583 0.4882; neighbours 4 O at 1.44–1.60 Å
P ×2 at 0.2343 0.2425 0.9822; neighbours 4 O at 1.43–1.61 Å
P ×2 at 0.0247 0.4426 0.6536; neighbours 4 O at 1.49–1.58 Å
P ×2 at 0.9588 0.0669 0.1543; neighbours 4 O at 1.49–1.58 Å
O ×2 at 0.8355 0.3175 0.5960; neighbours 2 P at 1.57 Å
O ×2 at 0.1302 0.2054 0.0909; neighbours 2 P at 1.57 Å
O ×2 at 0.0541 0.1223 0.9172; neighbours 2 P at 1.57 Å
O ×2 at 0.9555 0.3658 0.4199; neighbours 2 P at 1.57 Å
O ×2 at 0.3025 0.8281 0.8158; neighbours 1 P at 1.49 Å
O ×2 at 0.7202 0.6765 0.3195; neighbours 1 P at 1.49 Å
O ×2 at 0.5114 0.7106 0.5364; neighbours 1 P at 1.44 Å
O ×2 at 0.4839 0.8944 0.0192; neighbours 1 O at 1.48 Å, 1 P at 1.61 Å
O ×2 at 0.7397 0.5470 0.0480; neighbours 1 P at 1.43 Å
O ×2 at 0.1355 0.9842 0.5169; neighbours 1 O at 1.47 Å, 1 P at 1.60 Å
O ×2 at 0.9055 0.5087 0.7521; neighbours 1 P at 1.50 Å
O ×2 at 0.0865 0.9996 0.2512; neighbours 1 P at 1.49 Å
Volume 55.7 Å³ per formula unit, formation energy -647 kJ/mol